# Relaxed crystal structures (computed, machine-learned potential, ±3 kJ/mol per atom)

### Ba2ReO5
Space group Pnma (No. 62), 32 atoms in the conventional cell
Cell: a = 7.249 Å, b = 5.781 Å, c = 11.356 Å
Ba ×4; neighbours 10 O at 2.63–2.90 Å
Ba ×4; neighbours 11 O at 2.70–3.42 Å
Re ×4; neighbours 6 O at 1.81–2.07 Å
O ×8; neighbours 1 Re at 1.88 Å, 4 Ba at 2.70–2.86 Å
O ×4; neighbours 2 Re at 2.07 Å, 4 Ba at 2.80–2.93 Å
O ×4; neighbours 1 Re at 1.89 Å, 5 Ba at 2.63–3.42 Å
O ×4; neighbours 1 Re at 1.81 Å, 4 Ba at 2.83–2.90 Å
Volume 119.0 Å³ per formula unit, formation energy -1978 kJ/mol

---

### BaRe3S4O7
Space group P-1 (No. 2), 30 atoms in the conventional cell
Cell: a = 8.187 Å, b = 8.480 Å, c = 8.799 Å, α = 95.02 °, β = 113.27 °, γ = 98.00 °
Ba ×2; neighbours 10 O at 2.49–3.55 Å, 2 S at 3.64–4.09 Å
Re ×2; neighbours 1 O at 1.71 Å, 4 S at 2.36–2.38 Å
Re ×2; neighbours 1 O at 1.69 Å, 4 S at 2.37 Å
Re ×2; neighbours 1 O at 1.69 Å, 4 S at 2.37–2.39 Å
S ×2; neighbours 3 Re at 2.36 Å
S ×2; neighbours 3 Re at 2.37 Å
S ×2; neighbours 3 Re at 2.38 Å, 1 Ba at 4.09 Å
S ×2; neighbours 3 Re at 2.37 Å, 1 Ba at 3.64 Å
O ×2; neighbours 1 Re at 1.71 Å, 2 Ba at 2.94–2.97 Å
O ×2; neighbours 1 Re at 1.69 Å, 1 Ba at 2.81 Å
O ×2; neighbours 1 Re at 1.69 Å, 1 Ba at 2.91 Å
O ×2; neighbours 1 O at 1.36 Å, 1 Ba at 2.74 Å
O ×2; neighbours 1 O at 1.51 Å, 2 Ba at 2.49–2.50 Å
O ×2; neighbours 2 O at 1.34–1.36 Å, 2 Ba at 2.99–3.55 Å
O ×2; neighbours 1 O at 1.34 Å, 1 Ba at 2.77 Å
Volume 274.4 Å³ per formula unit, formation energy -1078 kJ/mol

---

### Ba4ScWReO12
Space group R3m (No. 160), 57 atoms in the conventional cell
Cell: a = 5.730 Å, c = 27.697 Å
Ba ×3; neighbours 12 O at 2.80–2.87 Å
Ba ×3; neighbours 12 O at 2.77–2.88 Å
Ba ×3; neighbours 12 O at 2.87–2.96 Å
Ba ×3; neighbours 12 O at 2.76–3.04 Å
Sc ×3; neighbours 6 O at 2.06–2.15 Å
Re ×3; neighbours 6 O at 1.81–1.96 Å
W ×3; neighbours 6 O at 1.83–2.04 Å
O ×9; neighbours 1 W at 1.83 Å, 4 Ba at 2.76–2.87 Å
O ×9; neighbours 1 Re at 1.81 Å, 4 Ba at 2.83–2.90 Å
O ×9; neighbours 1 Re at 1.96 Å, 1 Sc at 2.15 Å, 4 Ba at 2.87–3.04 Å
O ×9; neighbours 1 W at 2.04 Å, 1 Sc at 2.06 Å, 4 Ba at 2.80–2.96 Å
Volume 262.5 Å³ per formula unit, formation energy -5421 kJ/mol

---

### Ba2SmReO6
Space group Fm-3m (No. 225), 40 atoms in the conventional cell
Cell: a = 8.441 Å
Ba ×8; neighbours 12 O at 2.99 Å
Sm ×4; neighbours 6 O at 2.26 Å
Re ×4; neighbours 6 O at 1.96 Å
O ×24; neighbours 1 Re at 1.96 Å, 1 Sm at 2.26 Å, 4 Ba at 2.99 Å
Volume 150.4 Å³ per formula unit, formation energy -2777 kJ/mol

---

### Ba2YbReO6
Space group Fm-3m (No. 225), 40 atoms in the conventional cell
Cell: a = 8.295 Å
Ba ×8; neighbours 12 O at 2.93 Å
Yb ×4; neighbours 6 O at 2.18 Å
Re ×4; neighbours 6 O at 1.96 Å
O ×24; neighbours 1 Re at 1.96 Å, 1 Yb at 2.18 Å, 4 Ba at 2.93 Å
Volume 142.7 Å³ per formula unit, formation energy -2793 kJ/mol

---

### Ba9Rh8O24
Space group R-3c (No. 167), 246 atoms in the conventional cell
Cell: a = 10.049 Å, c = 41.309 Å
Ba ×36; neighbours 10 O at 2.62–3.51 Å
Ba ×18; neighbours 10 O at 2.62–3.27 Å
Rh ×12; neighbours 6 O at 2.00–2.05 Å, 2 Rh at 2.47–2.62 Å
Rh ×12; neighbours 6 O at 2.01–2.03 Å, 2 Rh at 2.47–2.49 Å
Rh ×6; neighbours 6 O at 2.02 Å
Rh ×12; neighbours 6 O at 1.99–2.05 Å, 1 Rh at 2.62 Å
Rh ×6; neighbours 6 O at 2.02 Å, 2 Rh at 2.49 Å
O ×36; neighbours 2 Rh at 1.99–2.02 Å, 3 Ba at 2.62–3.51 Å
O ×36; neighbours 2 Rh at 2.01–2.05 Å, 4 Ba at 2.69–3.04 Å
O ×36; neighbours 2 Rh at 2.02 Å, 4 Ba at 2.75–2.92 Å
O ×36; neighbours 2 Rh at 2.00–2.05 Å, 4 Ba at 2.62–3.27 Å
Volume 602.1 Å³ per formula unit, formation energy -7645 kJ/mol

---

# BaO6 polymorphs (±1.1 kcal/mol)

a) C2/c, 112.3 Å³ per formula unit, energy above the lowest 10.4 kcal/mol; a = 9.839 Å, b = 5.775 Å, c = 7.917 Å, β = 93.0 °
   Ba (0.500, 0.718, 0.250): 12 O at 2.63–3.16 Å
   O (0.836, 0.939, 0.459): 1 O at 1.26 Å, 2 Ba at 2.86–2.89 Å
   O (0.788, 0.827, 0.332): 1 O at 1.26 Å, 2 Ba at 2.94–3.16 Å
   O (0.543, 0.069, 0.459): 1 O at 1.34 Å, 2 Ba at 2.63–2.66 Å

b) Cc, 121.6 Å³ per formula unit, energy above the lowest 7.6 kcal/mol; a = 6.744 Å, b = 10.624 Å, c = 6.792 Å, β = 90.8 °
   Ba (0.566, 0.661, 0.774): 11 O at 2.64–3.57 Å
   O (0.176, 0.072, 0.132): 1 O at 1.33 Å, 2 Ba at 2.71–2.76 Å
   O (0.734, 0.055, 0.379): 1 O at 1.21 Å, 2 Ba at 3.29 Å
   O (0.301, 0.164, 0.087): 1 O at 1.33 Å, 2 Ba at 2.64–2.86 Å
   O (0.584, 0.004, 0.321): 1 O at 1.21 Å, 1 Ba at 3.57 Å
   O (0.387, 0.205, 0.556): 1 O at 1.34 Å, 2 Ba at 2.68 Å
   O (0.752, 0.208, 0.001): 1 O at 1.34 Å, 2 Ba at 2.65–2.68 Å

c) Pbca, 123.2 Å³ per formula unit, energy above the lowest 0.0 kcal/mol; a = 7.212 Å, b = 7.228 Å, c = 18.913 Å
   Ba (0.999, 0.725, 0.320): 11 O at 2.69–3.23 Å
   O (0.271, 0.952, 0.365): 1 O at 1.34 Å, 2 Ba at 2.69–2.71 Å
   O (0.351, 0.869, 0.309): 1 O at 1.34 Å, 3 Ba at 2.75–2.86 Å
   O (0.400, 0.667, 0.473): 1 O at 1.20 Å
   O (0.479, 0.778, 0.510): 1 O at 1.20 Å, 1 Ba at 3.23 Å
   O (0.772, 0.000, 0.367): 1 O at 1.34 Å, 2 Ba at 2.69–2.73 Å
   O (0.651, 0.578, 0.310): 1 O at 1.34 Å, 3 Ba at 2.73–2.89 Å

---

# Ba–O compounds (±3 kJ/mol per atom of the compound)

| compound | O per Ba | formation energy per Ba (kJ/mol) | formation energy per O (kJ/mol) |
| --- | --- | --- | --- |
| BaO | 1.00 | -553 | -553 |
| BaO2 | 2.00 | -638 | -319 |
| BaO10 | 10.00 | -606 | -61 |

2 BaO + O2 -> 2 BaO2: -170 ± 11 kJ/mol, or -85 per O

---

# Relaxed crystal structures (±3 kJ/mol per atom)

### Ba3Y2O6
Space group I4/mmm (No. 139), 22 atoms in the conventional cell
Cell: a = 4.349 Å, c = 21.418 Å
Ba ×4 at 0.0000 0.0000 0.6827
Ba ×2 at 0.5000 0.5000 0.0000
Y ×4 at 0.0000 0.0000 0.8990
O ×8 at 0.0000 0.5000 0.5822
O ×4 at 0.0000 0.0000 0.8002
Volume 202.5 Å³ per formula unit, formation energy -3539 kJ/mol

---

### Ba2Zn8Y2O13
Space group P1 (No. 1), 25 atoms in the conventional cell
Cell: a = 6.321 Å, b = 6.352 Å, c = 10.117 Å, α = 89.80 °, β = 89.86 °, γ = 60.59 °
Ba ×1 at 0.8391 0.8390 0.9383
Ba ×1 at 0.1895 0.1488 0.4430
Y ×1 at 0.8339 0.8342 0.3105
Y ×1 at 0.1449 0.1443 0.8044
Zn ×1 at 0.3327 0.8468 0.1289
Zn ×1 at 0.8501 0.3254 0.1306
Zn ×1 at 0.6656 0.1597 0.6235
Zn ×1 at 0.1603 0.6546 0.6230
Zn ×1 at 0.5267 0.5225 0.8709
Zn ×1 at 0.4937 0.5008 0.3870
Zn ×1 at 0.3398 0.3434 0.1550
Zn ×1 at 0.6716 0.6818 0.6310
O ×1 at 0.5128 0.5115 0.1893
O ×1 at 0.5015 0.4995 0.6844
O ×1 at 0.5314 0.0060 0.1472
O ×1 at 0.0011 0.5324 0.1459
O ×1 at 0.5151 0.0021 0.7241
O ×1 at 0.9914 0.5157 0.7236
O ×1 at 0.2817 0.8152 0.9386
O ×1 at 0.8170 0.2745 0.9398
O ×1 at 0.6323 0.1611 0.4337
O ×1 at 0.1534 0.6016 0.4343
O ×1 at 0.6215 0.7082 0.4411
O ×1 at 0.0320 0.0238 0.2266
O ×1 at 0.0178 0.0040 0.6564
Volume 353.9 Å³ per formula unit, formation energy -5759 kJ/mol

---

### Ba5Zn4Y8O21
Space group I4/m (No. 87), 76 atoms in the conventional cell
Cell: a = 13.707 Å, c = 5.682 Å
Ba ×8 at 0.0350 0.6392 0.5000
Ba ×2 at 0.5000 0.5000 0.5000
Y ×8 at 0.6428 0.4120 0.0000
Y ×8 at 0.8326 0.2482 0.0000
Zn ×8 at 0.2488 0.5408 0.5000
O ×16 at 0.9524 0.1778 0.7511
O ×16 at 0.2414 0.6475 0.2529
O ×2 at 0.5000 0.5000 0.0000
O ×8 at 0.9628 0.3723 0.0000
Volume 533.8 Å³ per formula unit, formation energy -12028 kJ/mol

---

### BaYbO3
Space group Pm-3m (No. 221), 5 atoms in the conventional cell
Cell: a = 4.283 Å
Ba ×1 at 0.0000 0.0000 0.0000
Yb ×1 at 0.5000 0.5000 0.5000
O ×3 at 0.5000 0.5000 0.0000
Volume 78.5 Å³ per formula unit, formation energy -1391 kJ/mol

---

### Ba5Zn4Yb8O21
Space group I4/m (No. 87), 76 atoms in the conventional cell
Cell: a = 13.574 Å, c = 5.634 Å
Ba ×8 at 0.3596 0.9637 0.5000
Ba ×2 at 0.0000 0.0000 0.0000
Yb ×8 at 0.1422 0.0881 0.5000
Yb ×8 at 0.3322 0.2514 0.5000
Zn ×8 at 0.7502 0.9593 0.0000
O ×16 at 0.7425 0.8518 0.2489
O ×16 at 0.5484 0.6771 0.2498
O ×8 at 0.5394 0.8709 0.5000
O ×2 at 0.5000 0.5000 0.0000
Volume 519.0 Å³ per formula unit, formation energy -11462 kJ/mol

---

### BaZnO3
Space group Pm-3m (No. 221), 5 atoms in the conventional cell
Cell: a = 4.045 Å
Ba ×1 at 0.5000 0.5000 0.5000
Zn ×1 at 0.0000 0.0000 0.0000
O ×3 at 0.0000 0.0000 0.5000
Volume 66.2 Å³ per formula unit, formation energy -772 kJ/mol

---

# Mixtures of solids and their lowest-energy products at 0 K

BaO + Cu: no products of lower energy found
NiBr2 + Hg2Br2: no products of lower energy found
2 CsF + BeF2 = Cs2BeF4   -29 ± 1.2 kcal/mol
NiCl2 + BCl3: no products of lower energy found
3 GeS2 + 4 In = 3 Ge + 2 In2S3   -80 ± 10 kcal/mol
Ce2Te3 + PbTe: no products of lower energy found
SmF3 + Zn: no products of lower energy found
Li2S + Sm = 2 Li + SmS   -4 ± 3 kcal/mol
As2Se3 + 2 Pm = 2 As + Pm2Se3   -241 ± 6 kcal/mol
NbI5 + CrI3: no products of lower energy found

---

# Relaxed crystal structures

BaTi6O11
Space group Cmc2_1 (No. 36), 144 atoms in the conventional cell
Cell: a = 11.655 Å, b = 9.985 Å, c = 14.086 Å
Ba ×4 at 0.0000 0.5819 0.4246
Ba ×4 at 0.0000 0.9030 0.5944
Ti ×8 at 0.1231 0.1804 0.3229
Ti ×8 at 0.1242 0.3284 0.6824
Ti ×8 at 0.2530 0.2571 0.4930
Ti ×8 at 0.7475 0.4243 0.3472
Ti ×8 at 0.2358 0.5785 0.6449
Ti ×4 at 0.0000 0.2445 0.4916
Ti ×4 at 0.0000 0.9247 0.3349
O ×8 at 0.6268 0.5006 0.2531
O ×8 at 0.1433 0.4875 0.7458
O ×8 at 0.7447 0.6025 0.4088
O ×8 at 0.2425 0.4040 0.5913
O ×8 at 0.1216 0.3434 0.4191
O ×8 at 0.1327 0.1659 0.5843
O ×4 at 0.0000 0.7458 0.2584
O ×4 at 0.0000 0.7574 0.7522
O ×8 at 0.8694 0.6623 0.5747
O ×8 at 0.8792 0.8425 0.4200
O ×4 at 0.0000 0.0855 0.4099
O ×4 at 0.0000 0.3808 0.6000
O ×8 at 0.2516 0.2767 0.2464
Volume 204.9 Å³ per formula unit, formation energy −5628 kJ/mol

---

TlBaTi2O6
Space group P1 (No. 1), 20 atoms in the conventional cell
Cell: a = 3.886 Å, b = 3.992 Å, c = 18.534 Å, α = 88.44 °, β = 88.11 °, γ = 89.95 °
Ba ×1 at 0.5176 0.7802 0.2804
Ba ×1 at 0.6307 0.2255 0.7093
Ti ×1 at 0.5201 0.2322 0.0533
Ti ×1 at 0.1134 0.6818 0.8132
Ti ×1 at 0.0341 0.3148 0.1768
Ti ×1 at 0.6003 0.7920 0.9340
Tl ×1 at 0.5782 0.2641 0.4548
Tl ×1 at 0.1677 0.7485 0.5800
O ×1 at 0.6114 0.7414 0.8218
O ×1 at 0.0623 0.2485 0.0669
O ×1 at 0.7307 0.7572 0.5142
O ×1 at 0.5846 0.2450 0.9484
O ×1 at 0.3400 0.2489 0.5788
O ×1 at 0.0340 0.7567 0.1809
O ×1 at 0.5386 0.2571 0.1603
O ×1 at 0.1199 0.7430 0.7032
O ×1 at 0.1184 0.2442 0.8050
O ×1 at 0.5635 0.7467 0.0344
O ×1 at 0.0938 0.7456 0.9155
O ×1 at 0.0213 0.2532 0.2769
Volume 143.6 Å³ per formula unit, formation energy −2618 kJ/mol

---

TlBa2YTi2O7
Space group Pmm2 (No. 25), 13 atoms in the conventional cell
Cell: a = 3.910 Å, b = 12.717 Å, c = 3.913 Å
Ba ×2 at 0.0000 0.3143 0.0140
Y ×1 at 0.0000 0.0000 0.0283
Ti ×2 at 0.5000 0.1368 0.5264
Tl ×1 at 0.5000 0.5000 0.4394
O ×2 at 0.5000 0.2835 0.5293
O ×2 at 0.0000 0.1134 0.5287
O ×2 at 0.5000 0.1137 0.0275
O ×1 at 0.0000 0.5000 0.7722
Volume 194.6 Å³ per formula unit, formation energy −3680 kJ/mol

---

Ba3ZnTiWO9
Space group P6_3mc (No. 186), 30 atoms in the conventional cell
Cell: a = 5.778 Å, c = 14.128 Å
Ba ×2 at 0.3333 0.6667 0.0919
Ba ×2 at 0.6667 0.3333 0.9008
Ba ×2 at 0.0000 0.0000 0.2542
Ti ×2 at 0.3333 0.6667 0.8554
Zn ×2 at 0.0000 0.0000 0.9952
W ×2 at 0.6667 0.3333 0.1551
O ×6 at 0.3472 0.1736 0.0868
O ×6 at 0.6569 0.8285 0.9158
O ×6 at 0.9658 0.4829 0.2465
Volume 204.2 Å³ per formula unit, formation energy −4305 kJ/mol
Same arrangement of atoms: Ba3MgTiWO9, Ba3CaTiWO9

---

Ba2ZrTiO6
Space group Fm-3m (No. 225), 40 atoms in the conventional cell
Cell: a = 8.145 Å
Ba ×8 at 0.2500 0.2500 0.7500
Zr ×4 at 0.5000 0.0000 0.5000
Ti ×4 at 0.5000 0.5000 0.5000
O ×24 at 0.0000 0.7427 0.0000
Volume 135.1 Å³ per formula unit, formation energy −3437 kJ/mol
Same arrangement of atoms: K2LiBiCl6, K2HgPdF6, Cs2AuAsCl6, Cs2KCeBr6

---

Tl2BaO4
Space group Pnma (No. 62), 28 atoms in the conventional cell
Cell: a = 10.260 Å, b = 3.446 Å, c = 11.897 Å
Ba ×4 at 0.2460 0.2500 0.1507
Tl ×4 at 0.0772 0.2500 0.8913
Tl ×4 at 0.0760 0.2500 0.3923
O ×4 at 0.0195 0.7500 0.7801
O ×4 at 0.0766 0.2500 0.5752
O ×4 at 0.1196 0.7500 0.0161
O ×4 at 0.2085 0.7500 0.3359
Volume 105.1 Å³ per formula unit, formation energy −1033 kJ/mol

---

TlBaVO4
Space group Pnma (No. 62), 28 atoms in the conventional cell
Cell: a = 7.878 Å, b = 5.842 Å, c = 10.386 Å
Ba ×4 at 0.4942 0.2500 0.2023
Tl ×4 at 0.6690 0.2500 0.5730
V ×4 at 0.2218 0.2500 0.5795
O ×4 at 0.7934 0.2500 0.0773
O ×4 at 0.5046 0.2500 0.9256
O ×8 at 0.7893 0.4953 0.8456
Volume 119.5 Å³ per formula unit, formation energy −1691 kJ/mol

---

TlBaV2O6
Space group Pm (No. 6), 20 atoms in the conventional cell
Cell: a = 3.994 Å, b = 3.643 Å, c = 18.511 Å, β = 96.19 °
Ba ×1 at 0.6427 0.5000 0.2942
Ba ×1 at 0.3496 0.0000 0.7063
Tl ×1 at 0.1559 0.0000 0.4385
Tl ×1 at 0.7178 0.5000 0.5620
V ×1 at 0.5286 0.0000 0.0650
V ×1 at 0.9105 0.5000 0.8268
V ×1 at 0.0831 0.0000 0.1738
V ×1 at 0.4646 0.5000 0.9355
O ×1 at 0.4120 0.5000 0.8301
O ×1 at 0.0348 0.0000 0.0774
O ×1 at 0.8150 0.5000 0.4485
O ×1 at 0.4737 0.0000 0.9541
O ×1 at 0.3672 0.0000 0.5520
O ×1 at 0.0956 0.5000 0.2001
O ×1 at 0.5812 0.0000 0.1705
O ×1 at 0.8482 0.5000 0.6761
O ×1 at 0.8967 0.0000 0.8005
O ×1 at 0.5194 0.5000 0.0465
O ×1 at 0.9584 0.5000 0.9232
O ×1 at 0.1714 0.0000 0.3244
Volume 133.9 Å³ per formula unit, formation energy −2117 kJ/mol

---

# Solid-state reactions, energies at 0 K

3 BaO + 2 Tm2O3 ⟶ Ba3Tm4O9
Formation energies (kcal/mol): BaO -132.1; Tm2O3 -454.3; Ba3Tm4O9 -1317.5.
ΔE = 1×(-1317.5) − 3×(-132.1) − 2×(-454.3) ≈ -13 ± 6 kcal/mol

HgSe + 3 Rb2Se ⟶ Rb6HgSe4
Formation energies (kcal/mol): HgSe -12.7; Rb2Se -86.4; Rb6HgSe4 -296.1.
ΔE = 1×(-296.1) − 1×(-12.7) − 3×(-86.4) ≈ -24 ± 8 kcal/mol

Na2O + 4 SiO2 ⟶ Na2Si4O9
Formation energies (kcal/mol): Na2O -98.9; SiO2 -220.3; Na2Si4O9 -1024.3.
ΔE = 1×(-1024.3) − 1×(-98.9) − 4×(-220.3) ≈ -44 ± 6 kcal/mol

---

# Mixtures of solids and their lowest-energy products at 0 K

7 BaO + 3 As2O3 -> BaAs2 + 2 Ba3As2O8
Formation energies (eV): BaO -5.73; As2O3 -6.90; BaAs2 -2.83; Ba3As2O8 -34.66.
ΔE = 1×(-2.83) + 2×(-34.66) − 7×(-5.73) − 3×(-6.90) = -11.34 ± 0.5 eV

SnTe + Zr -> ZrSnTe
Formation energies (eV): SnTe -0.59; Zr 0.00; ZrSnTe -2.56.
ΔE = 1×(-2.56) − 1×(-0.59) − 1×(0.00) = -1.97 ± 0.12 eV

Ga2O3 + BaO -> BaGa2O4
Formation energies (eV): Ga2O3 -11.388; BaO -5.729; BaGa2O4 -18.244.
ΔE = 1×(-18.244) − 1×(-11.388) − 1×(-5.729) ≈ -1.13 ± 0.12 eV

WO2 + 3 Ce2O3 -> W + Ce5O9 + CeO2
Formation energies (eV): WO2 -6.15; Ce2O3 -18.76; W 0.00; Ce5O9 -53.19; CeO2 -11.44.
ΔE = 1×(0.00) + 1×(-53.19) + 1×(-11.44) − 1×(-6.15) − 3×(-18.76) = -2.20 ± 0.4 eV